## Relaxed crystal structure (calculated, machine-learned potential, ±3 kJ/mol per atom)

### Ca4Al6O13
Space group I-43m (No. 217), 46 atoms in the conventional cell
Cell: a = 8.448 Å
Ca ×8 at 0.3423 0.6577 0.3423; neighbours 4 O at 2.31–2.46 Å
Al ×12 at 0.7500 0.0000 0.5000; neighbours 4 O at 1.74 Å
O ×24 at 0.8603 0.3960 0.1397; neighbours 2 Al at 1.74 Å, 1 Ca at 2.46 Å
O ×2 at 0.5000 0.5000 0.5000; neighbours 4 Ca at 2.31 Å
Volume 301.4 Å³ per formula unit, formation energy -7274 kJ/mol

---

## Relaxed crystal structure (±5 kJ/mol per atom)

### MgSi
Space group Cm (No. 8), 24 atoms in the conventional cell
Cell: a = 11.557 Å, b = 3.882 Å, c = 10.015 Å, β = 91.06 °
Mg ×2 at 0.0488 0.5000 0.1618; neighbours 6 Si at 2.78–2.97 Å, 6 Mg at 3.19–3.51 Å
Mg ×2 at 0.4298 0.0000 0.8341; neighbours 7 Si at 2.80–3.04 Å, 6 Mg at 3.12–3.43 Å
Mg ×2 at 0.0992 0.0000 0.6695; neighbours 5 Si at 2.73–2.92 Å, 4 Mg at 3.17–3.23 Å
Mg ×2 at 0.3856 0.5000 0.3442; neighbours 6 Si at 2.90–3.10 Å, 4 Mg at 3.28–3.31 Å
Mg ×2 at 0.2226 0.5000 0.8786; neighbours 4 Si at 2.63–2.73 Å, 8 Mg at 3.09–3.51 Å
Mg ×2 at 0.2637 0.0000 0.1143; neighbours 4 Si at 2.60–2.72 Å, 8 Mg at 3.09–3.43 Å
Si ×2 at 0.1541 0.0000 0.3398; neighbours 2 Si at 2.39 Å, 4 Mg at 2.61–3.10 Å
Si ×2 at 0.3219 0.5000 0.6333; neighbours 3 Si at 2.46–2.51 Å, 4 Mg at 2.73–3.04 Å
Si ×2 at 0.4026 0.5000 0.0525; neighbours 1 Si at 2.35 Å, 8 Mg at 2.60–2.94 Å
Si ×2 at 0.0794 0.0000 0.9411; neighbours 1 Si at 2.35 Å, 8 Mg at 2.63–2.97 Å
Si ×2 at 0.4381 0.0000 0.5519; neighbours 3 Si at 2.51–2.61 Å, 5 Mg at 2.83–2.92 Å
Si ×2 at 0.1534 0.5000 0.4790; neighbours 4 Si at 2.39–2.61 Å, 3 Mg at 2.80–3.03 Å
Volume 37.4 Å³ per formula unit, formation energy 12 kJ/mol